# Crystal structures (computed, ±0.7 kcal/mol per atom)

### Li6MnV3P6O24
Space group P1 (No. 1), 40 atoms in the conventional cell
Cell: a = 6.258 Å, b = 8.402 Å, c = 8.515 Å, α = 94.71 °, β = 106.01 °, γ = 106.16 °
Li ×1 at 0.2602 0.0103 0.9576; neighbours 4 O at 2.08–2.42 Å
Li ×1 at 0.7452 0.6987 0.2982; neighbours 5 O at 2.00–2.46 Å
Li ×1 at 0.4902 0.5140 0.5350; neighbours 5 O at 2.09–2.42 Å
Li ×1 at 0.9995 0.4742 0.4872; neighbours 5 O at 2.08–2.30 Å
Li ×1 at 0.2465 0.2845 0.7149; neighbours 6 O at 2.10–2.31 Å
Li ×1 at 0.7553 0.9766 0.0527; neighbours 5 O at 2.13–2.39 Å
Mn ×1 at 0.6228 0.0551 0.3730; neighbours 6 O at 1.90–2.27 Å
V ×1 at 0.3609 0.9448 0.6219; neighbours 6 O at 1.94–2.12 Å
V ×1 at 0.8689 0.6228 0.9442; neighbours 6 O at 1.94–2.08 Å
V ×1 at 0.1384 0.3790 0.0517; neighbours 6 O at 1.93–2.10 Å
P ×1 at 0.2483 0.7100 0.2911; neighbours 4 O at 1.53–1.54 Å
P ×1 at 0.8646 0.8659 0.6645; neighbours 4 O at 1.50–1.55 Å
P ×1 at 0.3724 0.6656 0.8668; neighbours 4 O at 1.50–1.56 Å
P ×1 at 0.6327 0.3338 0.1235; neighbours 4 O at 1.50–1.57 Å
P ×1 at 0.1319 0.1406 0.3408; neighbours 4 O at 1.50–1.58 Å
P ×1 at 0.7491 0.2900 0.7063; neighbours 4 O at 1.53–1.55 Å
O ×1 at 0.0947 0.9951 0.6624; neighbours 1 P at 1.55 Å, 1 V at 1.94 Å, 2 Li at 2.31–2.42 Å
O ×1 at 0.6738 0.9531 0.6154; neighbours 1 P at 1.55 Å, 1 V at 1.96 Å, 1 Mn at 2.27 Å
O ×1 at 0.0330 0.7395 0.1764; neighbours 1 P at 1.53 Å, 1 V at 1.98 Å, 1 Li at 2.28 Å
O ×1 at 0.4744 0.8259 0.2699; neighbours 1 P at 1.54 Å, 1 Mn at 1.90 Å, 1 Li at 2.21 Å
O ×1 at 0.3893 0.8481 0.8404; neighbours 1 P at 1.55 Å, 1 V at 2.07 Å, 2 Li at 2.08–2.39 Å
O ×1 at 0.2346 0.7323 0.4690; neighbours 1 P at 1.54 Å, 1 V at 1.94 Å, 1 Li at 2.30 Å
O ×1 at 0.9097 0.8407 0.8477; neighbours 1 P at 1.55 Å, 1 V at 2.05 Å, 1 Li at 2.15 Å
O ×1 at 0.7905 0.7072 0.5412; neighbours 1 P at 1.50 Å, 2 Li at 2.00–2.10 Å
O ×1 at 0.1819 0.6028 0.9535; neighbours 1 P at 1.56 Å, 2 V at 1.99–2.10 Å
O ×1 at 0.6067 0.6766 0.9948; neighbours 1 P at 1.54 Å, 1 V at 1.96 Å, 2 Li at 2.39–2.46 Å
O ×1 at 0.2605 0.5304 0.2613; neighbours 1 P at 1.54 Å, 1 V at 1.93 Å, 1 Li at 2.42 Å
O ×1 at 0.3132 0.5440 0.7101; neighbours 1 P at 1.50 Å, 3 Li at 2.11–2.22 Å
O ×1 at 0.7071 0.4502 0.2856; neighbours 1 P at 1.50 Å, 2 Li at 2.02–2.08 Å
O ×1 at 0.7428 0.4726 0.7326; neighbours 1 P at 1.54 Å, 1 V at 1.94 Å, 1 Li at 2.09 Å
O ×1 at 0.4027 0.3395 0.0008; neighbours 1 P at 1.54 Å, 1 V at 1.93 Å, 1 Li at 2.31 Å
O ×1 at 0.8237 0.3980 0.0372; neighbours 1 P at 1.57 Å, 2 V at 1.99–2.08 Å
O ×1 at 0.1977 0.2987 0.4632; neighbours 1 P at 1.50 Å, 3 Li at 2.09–2.21 Å
O ×1 at 0.1098 0.1653 0.1601; neighbours 1 P at 1.54 Å, 1 V at 2.07 Å, 1 Li at 2.23 Å
O ×1 at 0.7599 0.2611 0.5274; neighbours 1 P at 1.55 Å, 1 Mn at 1.91 Å, 1 Li at 2.11 Å
O ×1 at 0.5971 0.1468 0.1368; neighbours 1 P at 1.54 Å, 2 Li at 2.13–2.16 Å, 1 Mn at 2.19 Å
O ×1 at 0.5266 0.1806 0.7338; neighbours 1 P at 1.53 Å, 1 V at 1.98 Å, 1 Li at 2.14 Å
O ×1 at 0.9695 0.2643 0.8188; neighbours 1 P at 1.53 Å, 1 V at 1.99 Å, 1 Li at 2.13 Å
O ×1 at 0.3194 0.0480 0.4002; neighbours 1 P at 1.58 Å, 1 Mn at 1.96 Å, 1 V at 2.12 Å
O ×1 at 0.8943 0.0136 0.3320; neighbours 1 P at 1.55 Å, 1 Mn at 1.94 Å, 1 Li at 2.26 Å
Volume 407.2 Å³ per formula unit, formation energy -2381 kcal/mol

---

### Li3MnVP3O12
Space group P2_1 (No. 4), 80 atoms in the conventional cell
Cell: a = 8.330 Å, b = 8.596 Å, c = 11.921 Å, β = 91.95 °
Li ×2 at 0.1885 0.5155 0.9091; neighbours 4 O at 1.94–2.03 Å
Li ×2 at 0.1649 0.0935 0.5634; neighbours 4 O at 1.90–1.99 Å
Li ×2 at 0.0707 0.7834 0.0733; neighbours 4 O at 1.95–2.05 Å
Li ×2 at 0.6881 0.9879 0.4076; neighbours 4 O at 1.91–1.99 Å
Li ×2 at 0.6682 0.4118 0.0588; neighbours 4 O at 1.85–2.02 Å
Li ×2 at 0.5682 0.7128 0.5805; neighbours 4 O at 1.95–2.16 Å
Mn ×2 at 0.5034 0.0366 0.6398; neighbours 6 O at 1.84–2.12 Å
Mn ×2 at 0.5061 0.4706 0.8515; neighbours 6 O at 1.90–2.35 Å
V ×2 at 0.0059 0.0233 0.3551; neighbours 6 O at 1.94–2.11 Å
V ×2 at 0.0043 0.4652 0.1414; neighbours 6 O at 1.88–2.07 Å
P ×2 at 0.2115 0.2490 0.7624; neighbours 4 O at 1.51–1.54 Å
P ×2 at 0.1362 0.3811 0.4022; neighbours 4 O at 1.51–1.55 Å
P ×2 at 0.1377 0.1090 0.1030; neighbours 4 O at 1.52–1.55 Å
P ×2 at 0.7052 0.2482 0.2566; neighbours 4 O at 1.52–1.55 Å
P ×2 at 0.6347 0.3880 0.5933; neighbours 4 O at 1.51–1.57 Å
P ×2 at 0.6359 0.1217 0.8916; neighbours 4 O at 1.51–1.56 Å
O ×2 at 0.1964 0.8909 0.3556; neighbours 1 P at 1.51 Å, 1 V at 1.95 Å
O ×2 at 0.1992 0.8665 0.8082; neighbours 1 P at 1.52 Å, 1 Li at 1.94 Å, 1 V at 2.01 Å
O ×2 at 0.1951 0.6614 0.6532; neighbours 1 P at 1.53 Å, 1 Li at 1.93 Å, 1 V at 2.05 Å
O ×2 at 0.1904 0.5811 0.0660; neighbours 1 P at 1.56 Å, 2 Li at 1.95–2.01 Å, 1 V at 2.07 Å
O ×2 at 0.1501 0.3584 0.6679; neighbours 1 P at 1.54 Å, 1 V at 1.94 Å, 1 Li at 1.99 Å
O ×2 at 0.1219 0.2031 0.4184; neighbours 1 P at 1.55 Å, 1 V at 1.96 Å, 1 Li at 1.99 Å
O ×2 at 0.1100 0.4200 0.2792; neighbours 1 P at 1.51 Å, 1 V at 1.88 Å
O ×2 at 0.1253 0.9937 0.0026; neighbours 1 P at 1.55 Å, 1 V at 2.01 Å, 2 Li at 2.02–2.05 Å
O ×2 at 0.0798 0.2702 0.0637; neighbours 1 P at 1.53 Å, 1 V at 2.03 Å, 1 Li at 2.03 Å
O ×2 at 0.0660 0.1793 0.8202; neighbours 1 P at 1.54 Å, 1 Li at 1.95 Å, 1 V at 1.99 Å
O ×2 at 0.0212 0.4730 0.4737; neighbours 1 P at 1.52 Å, 1 Li at 1.90 Å, 1 V at 2.11 Å
O ×2 at 0.0161 0.0449 0.1860; neighbours 1 P at 1.54 Å, 1 V at 2.03 Å, 1 Li at 2.03 Å
O ×2 at 0.6985 0.6247 0.2987; neighbours 1 P at 1.51 Å, 1 Li at 1.99 Å, 1 Mn at 2.01 Å
O ×2 at 0.6906 0.6093 0.8503; neighbours 1 P at 1.52 Å, 1 Mn at 1.95 Å
O ×2 at 0.6885 0.9154 0.5593; neighbours 1 P at 1.54 Å, 2 Li at 1.91–2.03 Å, 1 Mn at 2.12 Å
O ×2 at 0.6880 0.8383 0.1484; neighbours 1 P at 1.54 Å, 1 Li at 1.97 Å, 1 Mn at 1.98 Å
O ×2 at 0.6454 0.1345 0.1629; neighbours 1 P at 1.55 Å, 1 Mn at 1.90 Å, 1 Li at 1.94 Å
O ×2 at 0.6306 0.3014 0.9119; neighbours 1 P at 1.56 Å, 1 Mn at 1.91 Å, 1 Li at 2.01 Å
O ×2 at 0.6320 0.5040 0.4917; neighbours 1 P at 1.57 Å, 1 Mn at 1.92 Å, 2 Li at 1.99–2.16 Å
O ×2 at 0.6228 0.0952 0.7656; neighbours 1 P at 1.52 Å, 1 Mn at 1.84 Å
O ×2 at 0.5789 0.2279 0.5528; neighbours 1 P at 1.53 Å, 1 Li at 1.98 Å, 1 Mn at 2.05 Å
O ×2 at 0.5581 0.3201 0.3089; neighbours 1 P at 1.52 Å, 1 Li at 1.95 Å, 1 Mn at 2.03 Å
O ×2 at 0.5157 0.0323 0.9577; neighbours 1 P at 1.51 Å, 1 Li at 1.85 Å, 1 Mn at 2.35 Å
O ×2 at 0.5122 0.4567 0.6732; neighbours 1 P at 1.54 Å, 1 Li at 1.92 Å, 1 Mn at 2.13 Å
Volume 213.3 Å³ per formula unit, formation energy -1182 kcal/mol

---

### LiMnVP4O14
Space group P1 (No. 1), 63 atoms in the conventional cell
Cell: a = 7.951 Å, b = 9.584 Å, c = 9.823 Å, α = 94.37 °, β = 90.58 °, γ = 91.82 °
Li: neighbours 4 O at 1.94–2.20 Å
Mn: neighbours 6 O at 1.89–2.23 Å
V: neighbours 6 O at 1.83–1.99 Å
P: neighbours 4 O at 1.48–1.61 Å
O: neighbours 1 to 2 P at 1.48–1.61 Å, 0 to 1 V at 1.83–1.99 Å, 0 to 1 Li at 1.94–2.20 Å, 0 to 1 Mn at 1.89–2.23 Å
Volume 248.6 Å³ per formula unit, formation energy -1191 kcal/mol

---

### Li6MnV3P6O24
Space group P1 (No. 1), 80 atoms in the conventional cell
Cell: a = 9.628 Å, b = 9.676 Å, c = 9.687 Å, α = 85.78 °, β = 86.87 °, γ = 86.47 °
Li: neighbours 3 to 6 O at 1.83–2.45 Å
Mn: neighbours 6 O at 1.89–2.24 Å, 0 to 1 V at 2.81 Å
V: neighbours 6 O at 1.88–2.09 Å, 0 to 1 Mn at 2.81 Å, 0 to 2 V at 2.82–2.87 Å
P: neighbours 4 O at 1.50–1.60 Å
O: neighbours 1 P at 1.50–1.60 Å, 0 to 1 Mn at 1.89–2.24 Å, 0 to 3 Li at 1.83–2.45 Å, 0 to 2 V at 1.88–2.09 Å
Volume 448.6 Å³ per formula unit, formation energy -2372 kcal/mol

---

### Li6MnV3P6O24
Space group P1 (No. 1), 80 atoms in the conventional cell
Cell: a = 8.298 Å, b = 8.581 Å, c = 12.335 Å, α = 89.93 °, β = 88.28 °, γ = 89.83 °
Li: neighbours 3 to 6 O at 1.93–2.43 Å
Mn: neighbours 6 O at 1.86–2.19 Å
V: neighbours 6 O at 1.90–2.07 Å
P: neighbours 4 O at 1.50–1.56 Å
O: neighbours 1 P at 1.50–1.56 Å, 0 to 1 V at 1.90–2.07 Å, 0 to 3 Li at 1.93–2.43 Å, 0 to 1 Mn at 1.86–2.19 Å
Volume 438.9 Å³ per formula unit, formation energy -2372 kcal/mol

---

### Li4MnVP3O12
Space group P-1 (No. 2), 42 atoms in the conventional cell
Cell: a = 8.307 Å, b = 8.368 Å, c = 8.994 Å, α = 90.91 °, β = 116.89 °, γ = 119.46 °
Li ×2 at 0.1888 0.2615 0.8557; neighbours 4 O at 1.93–2.04 Å
Li ×2 at 0.6189 0.9354 0.8884; neighbours 4 O at 1.90–2.03 Å
Li ×2 at 0.9380 0.6592 0.8541; neighbours 4 O at 1.93–2.12 Å
Li ×2 at 0.3066 0.7395 0.5758; neighbours 3 O at 1.96–1.98 Å
Mn ×2 at 0.3078 0.6463 0.9565; neighbours 6 O at 2.11–2.25 Å
V ×2 at 0.2949 0.1495 0.4405; neighbours 6 O at 1.91–2.10 Å
P ×2 at 0.2004 0.9499 0.7390; neighbours 4 O at 1.51–1.55 Å
P ×2 at 0.5096 0.5440 0.7524; neighbours 4 O at 1.51–1.56 Å
P ×2 at 0.7929 0.2395 0.7550; neighbours 4 O at 1.52–1.55 Å
O ×2 at 0.3425 0.1315 0.8997; neighbours 1 P at 1.55 Å, 2 Li at 1.92–1.97 Å, 1 Mn at 2.19 Å
O ×2 at 0.3339 0.4876 0.7938; neighbours 1 P at 1.52 Å, 1 Li at 1.93 Å, 1 Mn at 2.11 Å
O ×2 at 0.2984 0.8281 0.7750; neighbours 1 P at 1.55 Å, 2 Li at 1.97–2.02 Å, 1 Mn at 2.25 Å
O ×2 at 0.7164 0.5779 0.9126; neighbours 1 P at 1.54 Å, 2 Li at 1.95–2.04 Å, 1 Mn at 2.20 Å
O ×2 at 0.7552 0.2025 0.9077; neighbours 1 P at 1.54 Å, 2 Li at 1.90–2.12 Å, 1 Mn at 2.13 Å
O ×2 at 0.5723 0.7396 0.7114; neighbours 1 P at 1.56 Å, 2 Li at 1.98–2.03 Å, 1 V at 2.08 Å
O ×2 at 0.1903 0.0067 0.5782; neighbours 1 P at 1.51 Å, 1 V at 1.93 Å
O ×2 at 0.4308 0.3947 0.5964; neighbours 1 P at 1.51 Å, 1 V at 1.91 Å
O ×2 at 0.9627 0.4520 0.7974; neighbours 1 P at 1.52 Å, 1 Li at 1.93 Å, 1 Mn at 2.13 Å
O ×2 at 0.8735 0.1138 0.7328; neighbours 1 P at 1.55 Å, 1 Li at 1.94 Å, 1 V at 2.03 Å
O ×2 at 0.5877 0.1792 0.5822; neighbours 1 P at 1.52 Å, 1 Li at 1.96 Å, 1 V at 2.05 Å
O ×2 at 0.9725 0.8340 0.7133; neighbours 1 P at 1.54 Å, 1 Li at 1.95 Å, 1 V at 2.10 Å
Volume 231.0 Å³ per formula unit, formation energy -1262 kcal/mol

---

### Li3MnVP3O12
Space group P1 (No. 1), 40 atoms in the conventional cell
Cell: a = 8.379 Å, b = 8.451 Å, c = 8.544 Å, α = 90.39 °, β = 119.00 °, γ = 119.43 °
Li ×1 at 0.2605 0.6922 0.0540; neighbours 4 O at 1.88–2.08 Å
Li ×1 at 0.0005 0.0764 0.6890; neighbours 4 O at 1.94–2.19 Å
Li ×1 at 0.0052 0.9246 0.3122; neighbours 4 O at 1.96–2.17 Å
Li ×1 at 0.8910 0.6268 0.6197; neighbours 6 O at 2.05–2.40 Å
Li ×1 at 0.1256 0.3815 0.3850; neighbours 6 O at 2.02–2.46 Å
Li ×1 at 0.7609 0.3153 0.9402; neighbours 4 O at 1.92–2.15 Å
Mn ×1 at 0.2788 0.3529 0.1388; neighbours 6 O at 1.90–2.14 Å
Mn ×1 at 0.7195 0.1501 0.3611; neighbours 6 O at 1.90–2.25 Å
V ×1 at 0.2856 0.8485 0.6333; neighbours 6 O at 1.94–2.11 Å
V ×1 at 0.7315 0.6475 0.8618; neighbours 6 O at 1.89–2.06 Å
P ×1 at 0.5294 0.7597 0.4748; neighbours 4 O at 1.51–1.54 Å
P ×1 at 0.7886 0.5173 0.2381; neighbours 4 O at 1.50–1.54 Å
P ×1 at 0.8029 0.0429 0.0550; neighbours 4 O at 1.52–1.57 Å
P ×1 at 0.2248 0.4790 0.7656; neighbours 4 O at 1.51–1.54 Å
P ×1 at 0.2013 0.9526 0.9388; neighbours 4 O at 1.51–1.57 Å
P ×1 at 0.4861 0.2493 0.5206; neighbours 4 O at 1.52–1.54 Å
O ×1 at 0.4090 0.6411 0.2732; neighbours 1 P at 1.51 Å, 1 Li at 1.88 Å, 1 Mn at 2.14 Å
O ×1 at 0.6800 0.7077 0.6201; neighbours 1 P at 1.54 Å, 1 V at 2.02 Å, 1 Li at 2.19 Å
O ×1 at 0.5556 0.4380 0.1776; neighbours 1 P at 1.50 Å, 1 Mn at 1.90 Å
O ×1 at 0.8458 0.3692 0.2905; neighbours 1 P at 1.54 Å, 1 Mn at 1.90 Å, 1 Li at 2.02 Å
O ×1 at 0.6839 0.9735 0.5041; neighbours 1 P at 1.54 Å, 1 Mn at 1.94 Å, 1 Li at 1.98 Å
O ×1 at 0.9872 0.2533 0.0927; neighbours 1 P at 1.57 Å, 1 Mn at 1.97 Å, 2 Li at 2.04–2.16 Å
O ×1 at 0.8238 0.5545 0.0789; neighbours 1 P at 1.53 Å, 1 V at 1.97 Å, 1 Li at 2.02 Å
O ×1 at 0.1460 0.0940 0.9563; neighbours 1 P at 1.51 Å, 1 Li at 1.96 Å, 1 Mn at 2.08 Å
O ×1 at 0.4111 0.9871 0.1069; neighbours 1 P at 1.51 Å, 1 Mn at 2.08 Å, 1 Li at 2.08 Å
O ×1 at 0.9504 0.7044 0.4063; neighbours 1 P at 1.54 Å, 2 Li at 1.96–2.14 Å, 1 V at 2.11 Å
O ×1 at 0.1881 0.9486 0.7509; neighbours 1 P at 1.55 Å, 1 V at 1.96 Å, 2 Li at 2.19–2.33 Å
O ×1 at 0.6616 0.2833 0.4857; neighbours 1 P at 1.53 Å, 1 Mn at 1.91 Å, 1 Li at 2.40 Å
O ×1 at 0.3505 0.7177 0.5089; neighbours 1 P at 1.54 Å, 1 V at 1.94 Å, 1 Li at 2.35 Å
O ×1 at 0.8095 0.0425 0.2404; neighbours 1 P at 1.56 Å, 1 Mn at 1.97 Å, 2 Li at 2.17–2.46 Å
O ×1 at 0.0780 0.2962 0.5990; neighbours 1 P at 1.53 Å, 2 Li at 1.94–2.11 Å, 1 Mn at 2.25 Å
O ×1 at 0.5957 0.0098 0.8817; neighbours 1 P at 1.52 Å, 1 V at 2.06 Å, 1 Li at 2.15 Å
O ×1 at 0.8585 0.9002 0.0391; neighbours 1 P at 1.52 Å, 1 Li at 1.99 Å, 1 V at 2.04 Å
O ×1 at 0.1848 0.4377 0.9227; neighbours 1 P at 1.54 Å, 1 Mn at 1.93 Å, 1 Li at 2.06 Å
O ×1 at 0.0221 0.7419 0.9046; neighbours 1 P at 1.57 Å, 1 V at 1.98 Å, 2 Li at 2.04–2.10 Å
O ×1 at 0.3297 0.0399 0.4980; neighbours 1 P at 1.54 Å, 1 V at 1.99 Å, 1 Li at 2.01 Å
O ×1 at 0.1649 0.6244 0.7112; neighbours 1 P at 1.54 Å, 1 V at 1.96 Å, 1 Li at 2.05 Å
O ×1 at 0.4630 0.5692 0.8342; neighbours 1 P at 1.51 Å, 1 V at 1.89 Å
O ×1 at 0.3371 0.3040 0.3762; neighbours 1 P at 1.54 Å, 1 Mn at 1.94 Å, 1 Li at 2.20 Å
O ×1 at 0.6117 0.3762 0.7217; neighbours 1 P at 1.52 Å, 1 Li at 1.92 Å, 1 V at 2.06 Å
Volume 218.2 Å³ per formula unit, formation energy -1174 kcal/mol

---

### Li2MnVP3O12
Space group P1 (No. 1), 38 atoms in the conventional cell
Cell: a = 8.149 Å, b = 8.227 Å, c = 8.651 Å, α = 117.50 °, β = 90.19 °, γ = 117.73 °
Li ×1 at 0.9201 0.6007 0.8549; neighbours 4 O at 1.89–2.22 Å
Li ×1 at 0.5881 0.8739 0.6271; neighbours 4 O at 1.87–2.41 Å
Li ×1 at 0.3355 0.0725 0.1422; neighbours 4 O at 1.96–2.10 Å
Li ×1 at 0.0788 0.4007 0.1415; neighbours 4 O at 1.89–2.06 Å
Mn ×1 at 0.6498 0.2986 0.9454; neighbours 6 O at 1.90–2.17 Å
Mn ×1 at 0.3485 0.6957 0.0509; neighbours 6 O at 1.88–2.21 Å
V ×1 at 0.1514 0.2824 0.4350; neighbours 6 O at 1.81–2.02 Å
V ×1 at 0.8502 0.7049 0.5620; neighbours 6 O at 1.78–2.00 Å
P ×1 at 0.2437 0.7772 0.7478; neighbours 4 O at 1.51–1.57 Å
P ×1 at 0.9594 0.2015 0.7498; neighbours 4 O at 1.50–1.55 Å
P ×1 at 0.5298 0.4942 0.7493; neighbours 4 O at 1.51–1.57 Å
P ×1 at 0.4634 0.4998 0.2488; neighbours 4 O at 1.51–1.54 Å
P ×1 at 0.0378 0.7861 0.2430; neighbours 4 O at 1.52–1.55 Å
P ×1 at 0.7539 0.2200 0.2466; neighbours 4 O at 1.50–1.57 Å
O ×1 at 0.2141 0.7565 0.9190; neighbours 1 P at 1.57 Å, 1 Mn at 1.94 Å, 2 Li at 2.04–2.10 Å
O ×1 at 0.0904 0.8258 0.7202; neighbours 1 P at 1.53 Å, 1 V at 1.90 Å
O ×1 at 0.4463 0.9533 0.7839; neighbours 1 P at 1.51 Å, 1 Li at 1.87 Å, 1 Mn at 2.17 Å
O ×1 at 0.8008 0.2587 0.7692; neighbours 1 P at 1.55 Å, 1 Mn at 1.97 Å, 2 Li at 2.22–2.41 Å
O ×1 at 0.1289 0.3567 0.9165; neighbours 1 P at 1.50 Å, 1 Li at 1.89 Å, 1 Mn at 2.16 Å
O ×1 at 0.4915 0.6653 0.8807; neighbours 1 P at 1.52 Å, 1 Mn at 1.88 Å
O ×1 at 0.1967 0.5654 0.5822; neighbours 1 P at 1.52 Å, 1 V at 1.91 Å
O ×1 at 0.8591 0.9702 0.7148; neighbours 1 P at 1.55 Å, 1 V at 1.92 Å, 1 Li at 1.97 Å
O ×1 at 0.0164 0.1920 0.5808; neighbours 1 P at 1.51 Å, 1 V at 1.86 Å
O ×1 at 0.5079 0.3356 0.8024; neighbours 1 P at 1.51 Å, 1 Mn at 1.90 Å
O ×1 at 0.7314 0.6071 0.7275; neighbours 1 P at 1.53 Å, 1 Li at 1.92 Å, 1 V at 2.00 Å
O ×1 at 0.3808 0.3641 0.5604; neighbours 1 P at 1.57 Å, 1 V at 1.81 Å
O ×1 at 0.6007 0.6345 0.4389; neighbours 1 P at 1.53 Å, 1 Li at 1.94 Å, 1 V at 1.98 Å
O ×1 at 0.2580 0.3746 0.2604; neighbours 1 P at 1.54 Å, 1 Li at 1.93 Å, 1 V at 2.02 Å
O ×1 at 0.4845 0.6523 0.1886; neighbours 1 P at 1.51 Å, 1 Mn at 1.88 Å
O ×1 at 0.9794 0.7963 0.4122; neighbours 1 P at 1.52 Å, 1 V at 1.88 Å
O ×1 at 0.1347 0.0115 0.2667; neighbours 1 P at 1.55 Å, 1 V at 1.96 Å, 1 Li at 1.96 Å
O ×1 at 0.7979 0.4370 0.4182; neighbours 1 P at 1.57 Å, 1 V at 1.78 Å
O ×1 at 0.5013 0.3246 0.1176; neighbours 1 P at 1.54 Å, 1 Mn at 1.92 Å, 1 Li at 1.99 Å
O ×1 at 0.8661 0.6307 0.0755; neighbours 1 P at 1.52 Å, 1 Li at 1.89 Å, 1 Mn at 2.12 Å
O ×1 at 0.1881 0.7172 0.2180; neighbours 1 P at 1.55 Å, 1 Mn at 1.95 Å, 1 Li at 2.06 Å
O ×1 at 0.5501 0.0484 0.2071; neighbours 1 P at 1.50 Å, 1 Li at 1.96 Å, 1 Mn at 2.21 Å
O ×1 at 0.9091 0.1818 0.2904; neighbours 1 P at 1.52 Å, 1 V at 1.91 Å
O ×1 at 0.7971 0.2657 0.0923; neighbours 1 P at 1.55 Å, 1 Mn at 1.93 Å, 1 Li at 1.97 Å
Volume 218.7 Å³ per formula unit, formation energy -1090 kcal/mol